Polymorphs of Sr5Si3 (computed, from a machine-learned potential, ±7 meV/atom)

A) I4/m, 249.9 Å³ per formula unit, relative energy 95 meV/atom; a = 12.470 Å, c = 6.429 Å
   Sr (0.701, 0.580, 0.000): 4 Si at 3.31–3.36 Å, 9 Sr at 3.61–4.18 Å
   Sr (0.091, 0.218, 0.000): 6 Si at 3.19–3.64 Å, 9 Sr at 3.61–4.17 Å
   Sr (0.000, 0.500, 0.250): 4 Si at 3.16 Å, 10 Sr at 3.21–4.18 Å
   Si (0.159, 0.650, 0.000): 8 Sr at 3.16–3.64 Å
   Si (0.000, 0.000, 0.190): 1 Si at 2.45 Å, 8 Sr at 3.19–3.35 Å
B) I4/mcm, 252.9 Å³ per formula unit, relative energy 0 meV/atom; a = 8.032 Å, c = 15.679 Å
   Sr (0.821, 0.679, 0.359): 5 Si at 3.25–3.41 Å, 11 Sr at 3.69–4.47 Å
   Sr (0.000, 0.000, 0.500): 4 Si at 3.26 Å, 8 Sr at 3.69 Å
   Si (0.109, 0.609, 0.500): 1 Si at 2.47 Å, 8 Sr at 3.25–3.27 Å
   Si (0.500, 0.500, 0.250): 8 Sr at 3.41 Å